Crystal structure (computed, machine-learned potential, ±0.03 eV per atom)

### CsMg30SiO32
Space group P4/mmm (No. 123), 64 atoms in the conventional cell
Cell: a = 8.535 Å, c = 8.560 Å
Cs ×1 at 0.0000 0.0000 0.0000; neighbours 14 O at 2.44–3.70 Å
Mg ×2 at 0.5000 0.0000 0.0000; neighbours 6 O at 1.82–2.43 Å
Mg ×1 at 0.5000 0.5000 0.5000; neighbours 6 O at 2.08–2.38 Å
Mg ×2 at 0.5000 0.0000 0.5000; neighbours 6 O at 2.06–2.19 Å
Mg ×1 at 0.0000 0.0000 0.5000; neighbours 6 O at 1.84–2.21 Å
Mg ×4 at 0.7478 0.7478 0.0000; neighbours 6 O at 2.12–2.17 Å
Mg ×4 at 0.7505 0.7505 0.5000; neighbours 6 O at 2.13–2.16 Å
Mg ×8 at 0.5000 0.7516 0.2520; neighbours 6 O at 2.12–2.18 Å
Mg ×8 at 0.0000 0.7466 0.2559; neighbours 6 O at 2.09–2.21 Å
Si ×1 at 0.5000 0.5000 0.0000; neighbours 6 O at 1.84–1.89 Å
O ×2 at 0.5000 0.5000 0.2214; neighbours 1 Si at 1.89 Å, 5 Mg at 2.16–2.38 Å
O ×4 at 0.5000 0.0000 0.2540; neighbours 6 Mg at 2.10–2.17 Å
O ×2 at 0.0000 0.0000 0.2851; neighbours 5 Mg at 1.84–2.18 Å, 1 Cs at 2.44 Å
O ×8 at 0.7491 0.7491 0.2482; neighbours 6 Mg at 2.12–2.16 Å, 1 Cs at 3.70 Å
O ×4 at 0.5000 0.7151 0.0000; neighbours 1 Si at 1.84 Å, 5 Mg at 2.13–2.43 Å
O ×4 at 0.0000 0.7128 0.0000; neighbours 5 Mg at 1.82–2.21 Å, 1 Cs at 2.45 Å
O ×4 at 0.5000 0.7434 0.5000; neighbours 6 Mg at 2.08–2.19 Å
O ×4 at 0.0000 0.7416 0.5000; neighbours 6 Mg at 2.06–2.21 Å
Volume 623.5 Å³ per formula unit, formation energy −184.73 eV per formula unit